Crystal structures (calculated, from a machine-learned potential, ±0.07 eV per atom)

### GdZnAl
Space group P6_3/mmc (No. 194), 6 atoms in the conventional cell
Cell: a = 4.497 Å, c = 7.182 Å
Gd ×2 at 0.0000 0.0000 0.5000; neighbours 6 Zn at 3.16 Å, 6 Al at 3.16 Å, 8 Gd at 3.59–4.50 Å
Al ×2 at 0.3333 0.6667 0.2500; neighbours 3 Zn at 2.60 Å, 6 Gd at 3.16 Å
Zn ×2 at 0.3333 0.6667 0.7500; neighbours 3 Al at 2.60 Å, 6 Gd at 3.16 Å
Volume 62.9 Å³ per formula unit, formation energy -1.42 eV per formula unit

### MgH2
Space group Fm-3m (No. 225), 12 atoms in the conventional cell
Cell: a = 4.709 Å
Mg ×4 at 0.0000 0.0000 0.5000; neighbours 8 H at 2.04 Å
H ×8 at 0.2500 0.7500 0.7500; neighbours 4 Mg at 2.04 Å
Volume 26.1 Å³ per formula unit, formation energy -0.44 eV per formula unit

### YRu2
Space group P6_3/mmc (No. 194), 12 atoms in the conventional cell
Cell: a = 5.237 Å, c = 8.846 Å
Y ×4 at 0.3333 0.6667 0.4333; neighbours 12 Ru at 3.08–3.17 Å, 4 Y at 3.24 Å
Ru ×6 at 0.1705 0.3409 0.7500; neighbours 6 Ru at 2.56–2.70 Å, 6 Y at 3.08–3.17 Å
Ru ×2 at 0.0000 0.0000 0.0000; neighbours 6 Ru at 2.70 Å, 6 Y at 3.08 Å
Volume 52.5 Å³ per formula unit, formation energy -0.84 eV per formula unit

### UCo2Ge2
Space group I4/mmm (No. 139), 10 atoms in the conventional cell
Cell: a = 3.991 Å, c = 9.852 Å
U ×2 at 0.0000 0.0000 0.0000; neighbours 10 Ge at 3.09–3.68 Å, 8 Co at 3.17 Å, 4 U at 3.99 Å
Co ×4 at 0.0000 0.5000 0.2500; neighbours 4 Ge at 2.34 Å, 4 Co at 2.82 Å, 4 U at 3.17 Å
Ge ×4 at 0.5000 0.5000 0.1267; neighbours 4 Co at 2.34 Å, 1 Ge at 2.50 Å, 5 U at 3.09–3.68 Å
Volume 78.5 Å³ per formula unit, formation energy -2.53 eV per formula unit

### CdH20C2N6S2O12
Space group P-1 (No. 2), 43 atoms in the conventional cell
Cell: a = 6.334 Å, b = 6.457 Å, c = 9.825 Å, α = 90.08 °, β = 97.45 °, γ = 110.03 °
Cd ×1 at 0.5000 0.5000 0.5000; neighbours 6 O at 2.26–2.30 Å
H ×2 at 0.6838 0.9482 0.6161; neighbours 1 O at 0.98 Å
H ×2 at 0.4199 0.8896 0.6097; neighbours 1 O at 0.97 Å
H ×2 at 0.9032 0.4254 0.6361; neighbours 1 O at 0.98 Å
H ×2 at 0.9655 0.6859 0.6312; neighbours 1 O at 0.98 Å
H ×2 at 0.8010 0.1860 0.8335; neighbours 1 N at 1.01 Å
H ×2 at 0.7491 0.0400 0.9795; neighbours 1 N at 1.01 Å
H ×2 at 0.6616 0.4376 0.1762; neighbours 1 N at 1.01 Å
H ×2 at 0.6943 0.1815 0.1701; neighbours 1 N at 1.01 Å
H ×2 at 0.7588 0.5374 0.8302; neighbours 1 N at 1.01 Å
H ×2 at 0.7594 0.6599 0.9910; neighbours 1 N at 1.01 Å
C ×2 at 0.7229 0.3374 0.9914; neighbours 3 N at 1.33 Å
S ×2 at 0.8381 0.8548 0.2819; neighbours 4 O at 1.47–1.48 Å
N ×2 at 0.7302 0.1636 0.9215; neighbours 2 H at 1.01 Å, 1 C at 1.33 Å
N ×2 at 0.6929 0.3195 0.1227; neighbours 2 H at 1.01 Å, 1 C at 1.33 Å
N ×2 at 0.7406 0.5250 0.9310; neighbours 2 H at 1.01 Å, 1 C at 1.33 Å
O ×2 at 0.5383 0.8268 0.6040; neighbours 2 H at 0.97 Å, 1 Cd at 2.27 Å
O ×2 at 0.8411 0.5451 0.6323; neighbours 2 H at 0.98 Å, 1 Cd at 2.30 Å
O ×2 at 0.8126 0.8771 0.1327; neighbours 1 S at 1.47 Å
O ×2 at 0.8233 0.0500 0.3522; neighbours 1 S at 1.47 Å
O ×2 at 0.6558 0.6534 0.3140; neighbours 1 S at 1.48 Å, 1 Cd at 2.26 Å
O ×2 at 0.0601 0.8306 0.3287; neighbours 1 S at 1.48 Å
Volume 373.9 Å³ per formula unit, formation energy -38.25 eV per formula unit

### Li2InSn
Space group Fm-3m (No. 225), 16 atoms in the conventional cell
Cell: a = 6.710 Å
Li ×8 at 0.2500 0.7500 0.2500; neighbours 4 In at 2.91 Å, 4 Sn at 2.91 Å
In ×4 at 0.5000 0.0000 0.5000; neighbours 8 Li at 2.91 Å, 6 Sn at 3.35 Å
Sn ×4 at 0.5000 0.5000 0.5000; neighbours 8 Li at 2.91 Å, 6 In at 3.35 Å
Volume 75.5 Å³ per formula unit, formation energy -1.31 eV per formula unit

### MgFe6O6F6
Space group P1 (No. 1), 19 atoms in the conventional cell
Cell: a = 5.717 Å, b = 5.841 Å, c = 7.672 Å, α = 107.56 °, β = 98.28 °, γ = 112.72 °
Mg ×1 at 0.3416 0.0023 0.8406; neighbours 4 F at 1.95–2.04 Å, 2 O at 1.96 Å
Fe ×1 at 0.3372 0.4989 0.8408; neighbours 4 O at 1.91–2.01 Å, 2 F at 2.14–2.17 Å
Fe ×1 at 0.7001 0.9573 0.6344; neighbours 3 O at 1.83–2.01 Å, 2 F at 1.98–2.16 Å
Fe ×1 at 0.3718 0.0238 0.3448; neighbours 2 O at 1.92–2.01 Å, 4 F at 2.01–2.32 Å
Fe ×1 at 0.6282 0.5524 0.2052; neighbours 4 O at 1.85–1.98 Å, 1 F at 2.15 Å
Fe ×1 at 0.0062 0.4548 0.4894; neighbours 3 O at 1.88–1.99 Å, 3 F at 1.96–2.42 Å
Fe ×1 at 0.9690 0.0110 0.0305; neighbours 2 O at 1.89–1.99 Å, 4 F at 2.05–2.38 Å
O ×1 at 0.3724 0.6971 0.6652; neighbours 1 Mg at 1.97 Å, 3 Fe at 1.99–2.01 Å
O ×1 at 0.5723 0.8138 0.3735; neighbours 3 Fe at 1.83–2.01 Å
O ×1 at 0.6580 0.3300 0.3397; neighbours 3 Fe at 1.88–1.93 Å
O ×1 at 0.9715 0.2943 0.6700; neighbours 3 Fe at 1.88–1.96 Å
O ×1 at 0.2849 0.2910 0.0076; neighbours 1 Mg at 1.96 Å, 3 Fe at 1.98 Å
O ×1 at 0.6911 0.6856 0.0085; neighbours 3 Fe at 1.89–1.91 Å
F ×1 at 0.0464 0.7151 0.3366; neighbours 3 Fe at 2.01–2.15 Å
F ×1 at 0.1123 0.2104 0.3223; neighbours 3 Fe at 1.96–2.17 Å
F ×1 at 0.7266 0.1541 0.9290; neighbours 1 Mg at 1.95 Å, 2 Fe at 2.05–2.16 Å
F ×1 at 0.4107 0.1861 0.6581; neighbours 1 Mg at 2.00 Å, 2 Fe at 2.17–2.24 Å
F ×1 at 0.2614 0.8101 0.0157; neighbours 1 Mg at 1.99 Å, 3 Fe at 2.14–2.38 Å
F ×1 at 0.9432 0.8117 0.7047; neighbours 3 Fe at 1.98–2.42 Å, 1 Mg at 2.04 Å
Volume 215.2 Å³ per formula unit, formation energy -40.69 eV per formula unit

### Sm2Cu3Ga5
Space group P-4m2 (No. 115), 10 atoms in the conventional cell
Cell: a = 4.138 Å, c = 10.249 Å
Sm ×2 at 0.5000 0.0000 0.2442; neighbours 11 Ga at 3.16–3.75 Å, 6 Cu at 3.25–3.34 Å, 4 Sm at 4.14 Å
Ga ×2 at 0.0000 0.5000 0.3614; neighbours 3 Ga at 2.46–2.51 Å, 2 Cu at 2.51 Å, 4 Sm at 3.16 Å
Ga ×2 at 0.5000 0.0000 0.8783; neighbours 4 Cu at 2.42 Å, 1 Ga at 2.46 Å, 5 Sm at 3.18–3.75 Å
Ga ×1 at 0.5000 0.5000 0.5000; neighbours 4 Ga at 2.51 Å, 4 Cu at 2.93 Å, 4 Sm at 3.34 Å
Cu ×1 at 0.0000 0.0000 0.0000; neighbours 4 Ga at 2.42 Å, 4 Cu at 2.93 Å, 4 Sm at 3.25 Å
Cu ×1 at 0.0000 0.0000 0.5000; neighbours 8 Ga at 2.51–2.93 Å, 4 Sm at 3.34 Å
Cu ×1 at 0.5000 0.5000 0.0000; neighbours 4 Ga at 2.42 Å, 4 Cu at 2.93 Å, 4 Sm at 3.25 Å
Volume 175.5 Å³ per formula unit, formation energy -5.44 eV per formula unit